## Lowest-energy products of mixtures of solids, 0 K (computed, machine-learned potential)

BeSe + Rb2Se: no products of lower energy found

CoBr2 + BBr3: no products of lower energy found

3 HgF2 + 2 In ⟶ 3 Hg + 2 InF3
Formation energies (kcal/mol): HgF2 -107; In 0; Hg 0; InF3 -254.
ΔE = 3×(0) + 2×(-254) − 3×(-107) − 2×(0) = -187 ± 5 kcal/mol